Crystal structures (calculated, ±1.2 kcal/mol per atom)

### Na2CoSi4O10
Space group P-1 (No. 2), 34 atoms in the conventional cell
Cell: a = 6.925 Å, b = 7.650 Å, c = 9.754 Å, α = 101.34 °, β = 102.67 °, γ = 115.63 °
Na ×2 at 0.6595 0.7585 0.9798; neighbours 7 O at 2.35–2.73 Å
Na ×2 at 0.7368 0.2719 0.4219; neighbours 6 O at 2.30–2.81 Å
Co ×2 at 0.7543 0.6921 0.5782; neighbours 5 O at 2.01–2.16 Å
Si ×2 at 0.0938 0.7141 0.8609; neighbours 4 O at 1.57–1.64 Å
Si ×2 at 0.2387 0.9370 0.1947; neighbours 4 O at 1.58–1.64 Å
Si ×2 at 0.3914 0.6365 0.2591; neighbours 4 O at 1.59–1.63 Å
Si ×2 at 0.1904 0.3811 0.7538; neighbours 4 O at 1.57–1.64 Å
O ×2 at 0.9847 0.7946 0.1954; neighbours 2 Si at 1.62 Å, 1 Na at 2.59 Å
O ×2 at 0.8508 0.5457 0.8652; neighbours 2 Si at 1.63 Å, 1 Na at 2.73 Å
O ×2 at 0.5741 0.6248 0.1818; neighbours 2 Si at 1.63 Å, 2 Na at 2.46–2.58 Å
O ×2 at 0.2530 0.6058 0.8621; neighbours 2 Si at 1.64 Å, 1 Na at 2.41 Å
O ×2 at 0.8869 0.6435 0.4163; neighbours 1 Si at 1.57 Å, 1 Co at 2.04 Å, 2 Na at 2.46–2.59 Å
O ×2 at 0.4324 0.6069 0.4176; neighbours 1 Si at 1.59 Å, 2 Co at 2.10–2.16 Å, 1 Na at 2.42 Å
O ×2 at 0.0647 0.7908 0.7239; neighbours 1 Si at 1.57 Å, 1 Co at 2.01 Å, 1 Na at 2.30 Å
O ×2 at 0.7843 0.0982 0.9809; neighbours 2 Si at 1.63 Å, 1 Na at 2.35 Å
O ×2 at 0.5953 0.1435 0.7300; neighbours 2 Si at 1.63 Å, 1 Na at 2.81 Å
O ×2 at 0.3457 0.1747 0.2735; neighbours 1 Si at 1.58 Å, 1 Co at 2.02 Å, 2 Na at 2.47–2.62 Å
Volume 214.4 Å³ per formula unit, formation energy -1096 kcal/mol

### CuH2N2O7
Space group P2_1/c (No. 14), 48 atoms in the conventional cell
Cell: a = 5.151 Å, b = 8.588 Å, c = 12.349 Å, β = 97.55 °
Cu ×4 at 0.0123 0.2572 0.3052; neighbours 4 O at 1.79–1.88 Å
H ×4 at 0.5550 0.7138 0.7105; neighbours 1 O at 0.99 Å
H ×4 at 0.2997 0.5670 0.1924; neighbours 1 O at 0.98 Å
N ×4 at 0.5123 0.7859 0.4583; neighbours 3 O at 1.21–1.25 Å
N ×4 at 0.9221 0.5607 0.3551; neighbours 2 O at 1.24–1.26 Å
O ×4 at 0.7090 0.8472 0.5027; neighbours 1 N at 1.21 Å
O ×4 at 0.3317 0.8563 0.4017; neighbours 1 N at 1.24 Å
O ×4 at 0.4685 0.6432 0.4637; neighbours 1 N at 1.25 Å
O ×4 at 0.9077 0.5648 0.2525; neighbours 1 N at 1.26 Å, 1 Cu at 1.87 Å
O ×4 at 0.9464 0.4273 0.3936; neighbours 1 N at 1.24 Å, 1 Cu at 1.88 Å
O ×4 at 0.7064 0.8540 0.2346; neighbours 1 H at 0.99 Å, 1 Cu at 1.79 Å
O ×4 at 0.7094 0.1728 0.3366; neighbours 1 H at 0.98 Å, 1 Cu at 1.81 Å
Volume 135.4 Å³ per formula unit, formation energy -69 kcal/mol

### Mg5H22As4O26
Space group P-1 (No. 2), 57 atoms in the conventional cell
Cell: a = 6.599 Å, b = 7.724 Å, c = 10.391 Å, α = 81.76 °, β = 80.52 °, γ = 84.15 °
Mg ×1 at 0.0000 0.0000 0.5000; neighbours 6 O at 2.06–2.11 Å
Mg ×2 at 0.6019 0.0820 0.0926; neighbours 6 O at 2.02–2.14 Å
Mg ×2 at 0.1071 0.6383 0.0631; neighbours 6 O at 2.04–2.13 Å
As ×2 at 0.0793 0.0362 0.1651; neighbours 4 O at 1.68–1.69 Å
As ×2 at 0.5930 0.6317 0.1312; neighbours 4 O at 1.66–1.75 Å
H ×2 at 0.3716 0.1330 0.3106; neighbours 1 O at 0.98 Å
H ×2 at 0.3439 0.4652 0.6173; neighbours 1 O at 0.98 Å
H ×2 at 0.2528 0.4782 0.2673; neighbours 1 O at 0.99 Å
H ×2 at 0.3541 0.0077 0.5988; neighbours 1 O at 0.97 Å
H ×2 at 0.1257 0.7619 0.3531; neighbours 1 O at 0.97 Å
H ×2 at 0.2709 0.2031 0.5577; neighbours 1 O at 0.97 Å
H ×2 at 0.2132 0.1850 0.7961; neighbours 1 O at 1.01 Å
H ×2 at 0.1090 0.4572 0.6318; neighbours 1 O at 0.97 Å
H ×2 at 0.0935 0.3446 0.2607; neighbours 1 O at 0.98 Å
H ×2 at 0.5278 0.2790 0.2775; neighbours 1 O at 0.99 Å
H ×2 at 0.1920 0.6560 0.4822; neighbours 1 O at 0.98 Å
O ×2 at 0.8939 0.1506 0.0874; neighbours 1 As at 1.68 Å, 2 Mg at 2.04–2.09 Å
O ×2 at 0.8224 0.5639 0.0534; neighbours 1 As at 1.67 Å, 2 Mg at 2.04–2.08 Å
O ×2 at 0.1576 0.7738 0.4395; neighbours 2 H at 0.97 Å, 1 Mg at 2.06 Å
O ×2 at 0.4147 0.6849 0.0328; neighbours 1 As at 1.67 Å, 2 Mg at 2.06 Å
O ×2 at 0.3106 0.0475 0.0706; neighbours 1 As at 1.68 Å, 2 Mg at 2.02–2.06 Å
O ×2 at 0.2349 0.4437 0.5690; neighbours 2 H at 0.97 Å
O ×2 at 0.5161 0.1524 0.2778; neighbours 2 H at 0.98 Å, 1 Mg at 2.05 Å
O ×2 at 0.0243 0.8234 0.1977; neighbours 1 As at 1.69 Å, 1 Mg at 2.11 Å
O ×2 at 0.5079 0.4970 0.2642; neighbours 1 As at 1.66 Å
O ×2 at 0.3636 0.1783 0.8073; neighbours 1 H at 1.01 Å, 1 As at 1.75 Å, 1 Mg at 2.14 Å
O ×2 at 0.0880 0.1173 0.3053; neighbours 1 As at 1.68 Å, 1 Mg at 2.11 Å
O ×2 at 0.2671 0.0818 0.5430; neighbours 2 H at 0.97 Å, 1 Mg at 2.07 Å
O ×2 at 0.1149 0.4706 0.2446; neighbours 2 H at 0.98 Å, 1 Mg at 2.13 Å
Volume 515.4 Å³ per formula unit, formation energy -2152 kcal/mol

### SrCuOF2
Space group C2/c (No. 15), 20 atoms in the conventional cell
Cell: a = 9.272 Å, b = 6.371 Å, c = 5.435 Å, β = 125.66 °
Sr ×4 at 0.5000 0.2011 0.2500; neighbours 6 F at 2.42–3.21 Å, 3 O at 2.46–2.72 Å
Cu ×4 at 0.2500 0.2500 0.5000; neighbours 2 O at 1.93 Å, 2 F at 1.98 Å
O ×4 at 0.5000 0.1852 0.7500; neighbours 2 Cu at 1.93 Å, 3 Sr at 2.46–2.72 Å
F ×8 at 0.2222 0.9188 0.2765; neighbours 1 Cu at 1.98 Å, 3 Sr at 2.42–3.21 Å
Volume 65.2 Å³ per formula unit, formation energy -301 kcal/mol

Crystal structure (±5 kJ/mol per atom)

### Pt5SiSn
Space group P4/mmm (No. 123), 7 atoms in the conventional cell
Cell: a = 3.947 Å, c = 6.991 Å
Si ×1; neighbours 8 Pt at 2.44 Å
Sn ×1; neighbours 12 Pt at 2.79–2.86 Å
Pt ×4; neighbours 2 Si at 2.44 Å, 7 Pt at 2.79–2.86 Å, 2 Sn at 2.86 Å
Pt ×1; neighbours 4 Sn at 2.79 Å, 8 Pt at 2.86 Å
Volume 108.9 Å³ per formula unit, formation energy -347 kJ/mol
Same arrangement of atoms: Pt5SiSb, Pd5TlAs, Pt5AgP, Pt5InP